## Relaxed crystal structures (calculated, ±0.7 kcal/mol per atom)

### Mo3WTe4S4
Space group P3m1 (No. 156), 12 atoms in the conventional cell
Cell: a = 3.318 Å, c = 34.366 Å
Te ×1 at 0.6667 0.3333 0.7097; neighbours 3 Mo at 2.68 Å
Te ×1 at 0.0000 0.0000 0.0427; neighbours 3 Mo at 2.68 Å
Te ×1 at 0.0000 0.0000 0.1519; neighbours 3 Mo at 2.68 Å
Te ×1 at 0.6667 0.3333 0.6005; neighbours 3 Mo at 2.68 Å
Mo ×1 at 0.6667 0.3333 0.0972; neighbours 6 Te at 2.68 Å, 6 Mo at 3.32 Å
Mo ×1 at 0.0000 0.0000 0.2879; neighbours 6 S at 2.44 Å
Mo ×1 at 0.0000 0.0000 0.6551; neighbours 6 Te at 2.68 Å, 6 Mo at 3.32 Å
W ×1 at 0.6667 0.3333 0.4627; neighbours 6 S at 2.44 Å
S ×1 at 0.6667 0.3333 0.3319; neighbours 3 Mo at 2.44 Å
S ×1 at 0.0000 0.0000 0.4186; neighbours 3 W at 2.44 Å
S ×1 at 0.0000 0.0000 0.5068; neighbours 3 W at 2.44 Å
S ×1 at 0.6667 0.3333 0.2439; neighbours 3 Mo at 2.44 Å
Volume 327.7 Å³ per formula unit, formation energy -146 kcal/mol

### CdCr2O4
Space group Fd-3m (No. 227), 56 atoms in the conventional cell, origin choice 2
Cell: a = 8.576 Å
Cr ×16 at 0.2500 0.7500 0.5000; neighbours 6 O at 2.00 Å
Cd ×8 at 0.1250 0.6250 0.1250; neighbours 4 O at 2.13 Å
O ×32 at 0.2317 0.2317 0.2317; neighbours 3 Cr at 2.00 Å, 1 Cd at 2.13 Å
Volume 78.8 Å³ per formula unit, formation energy -341 kcal/mol

### Na2MgC2O6
Space group R-3 (No. 148), 33 atoms in the conventional cell
Cell: a = 4.907 Å, c = 16.218 Å
Na ×6 at 0.0000 0.0000 0.1978; neighbours 9 O at 2.31–2.97 Å
Mg ×3 at 0.0000 0.0000 0.0000; neighbours 6 O at 2.07 Å
C ×6 at 0.3333 0.6667 0.2571; neighbours 3 O at 1.28 Å
O ×18 at 0.2605 0.8841 0.0776; neighbours 1 C at 1.28 Å, 1 Mg at 2.07 Å, 3 Na at 2.31–2.97 Å
Volume 112.7 Å³ per formula unit, formation energy -542 kcal/mol

* * *

## Relaxed crystal structures (±5 kJ/mol per atom)

### Li7VN4
Space group Pa-3 (No. 205), 96 atoms in the conventional cell
Cell: a = 9.510 Å
Li ×24 at 0.3645 0.8799 0.8959; neighbours 4 N at 2.09–2.12 Å
Li ×24 at 0.3695 0.1301 0.6160; neighbours 4 N at 2.03–2.17 Å
Li ×8 at 0.6329 0.6329 0.6329; neighbours 4 N at 2.10–2.13 Å
V ×8 at 0.8703 0.6297 0.3703; neighbours 4 N at 1.81–1.84 Å
N ×24 at 0.4855 0.7593 0.5214; neighbours 1 V at 1.84 Å, 7 Li at 2.03–2.17 Å
N ×8 at 0.7602 0.7398 0.2602; neighbours 1 V at 1.81 Å, 7 Li at 2.10–2.12 Å
Volume 107.5 Å³ per formula unit, formation energy -955 kJ/mol

---

### SrAl2Pb2
Space group I4/mmm (No. 139), 10 atoms in the conventional cell
Cell: a = 4.316 Å, c = 14.663 Å
Sr ×2 at 0.5000 0.5000 0.5000; neighbours 8 Pb at 3.54 Å, 4 Sr at 4.32 Å
Al ×4 at 0.5000 0.0000 0.7500; neighbours 4 Pb at 2.86 Å
Pb ×4 at 0.5000 0.5000 0.8777; neighbours 4 Al at 2.86 Å, 4 Sr at 3.54 Å, 1 Pb at 3.59 Å
Volume 136.5 Å³ per formula unit, formation energy -75 kJ/mol

---

### SrCr7N10
Space group Pc (No. 7), 36 atoms in the conventional cell
Cell: a = 6.999 Å, b = 7.204 Å, c = 10.119 Å, β = 107.05 °
Sr ×2 at 0.9501 0.0161 0.6618; neighbours 7 N at 2.69–3.38 Å
Cr ×2 at 0.5318 0.9907 0.8286; neighbours 4 N at 1.75–1.87 Å, 1 Cr at 2.56 Å
Cr ×2 at 0.3494 0.0181 0.0132; neighbours 4 N at 1.71–1.86 Å, 1 Cr at 2.56 Å
Cr ×2 at 0.1103 0.3974 0.0702; neighbours 4 N at 1.84 Å
Cr ×2 at 0.6725 0.3624 0.9949; neighbours 4 N at 1.82–1.86 Å
Cr ×2 at 0.8428 0.6315 0.8116; neighbours 4 N at 1.82–1.86 Å
Cr ×2 at 0.2962 0.6375 0.8846; neighbours 4 N at 1.83–1.84 Å
Cr ×2 at 0.4861 0.3717 0.6868; neighbours 4 N at 1.82–1.84 Å
N ×2 at 0.7447 0.8601 0.8327; neighbours 2 Cr at 1.75–1.82 Å, 2 Sr at 2.79–3.34 Å
N ×2 at 0.5763 0.1259 0.9917; neighbours 3 Cr at 1.83–1.86 Å, 1 Sr at 2.87 Å
N ×2 at 0.2963 0.8862 0.8480; neighbours 3 Cr at 1.83–1.87 Å, 1 Sr at 2.76 Å
N ×2 at 0.1551 0.1628 0.0127; neighbours 2 Cr at 1.71–1.84 Å, 1 Sr at 2.69 Å
N ×2 at 0.2952 0.5146 0.7266; neighbours 3 Cr at 1.82–1.84 Å
N ×2 at 0.4225 0.1233 0.6687; neighbours 3 Cr at 1.82–1.84 Å, 1 Sr at 3.38 Å
N ×2 at 0.9012 0.3580 0.1440; neighbours 3 Cr at 1.85 Å, 1 Sr at 2.72 Å
N ×2 at 0.0798 0.5898 0.9460; neighbours 3 Cr at 1.83 Å
N ×2 at 0.7168 0.4110 0.8257; neighbours 3 Cr at 1.83–1.86 Å
N ×2 at 0.5150 0.5518 0.0214; neighbours 3 Cr at 1.82–1.84 Å
Volume 243.9 Å³ per formula unit, formation energy -368 kJ/mol

---

### Y10Co7Ga3
Space group Pmc2_1 (No. 26), 40 atoms in the conventional cell
Cell: a = 3.915 Å, b = 9.559 Å, c = 22.962 Å
Y ×2 at 0.5000 0.4886 0.6938; neighbours 6 Co at 2.90–3.09 Å, 2 Ga at 3.08 Å, 9 Y at 3.54–4.21 Å
Y ×2 at 0.0000 0.9961 0.3026; neighbours 7 Co at 2.90–3.03 Å, 1 Ga at 3.20 Å, 9 Y at 3.58–3.91 Å
Y ×2 at 0.5000 0.8704 0.6823; neighbours 3 Co at 2.83–3.48 Å, 4 Ga at 3.06–3.08 Å, 10 Y at 3.58–4.30 Å
Y ×2 at 0.0000 0.6222 0.3135; neighbours 4 Co at 2.79–2.99 Å, 3 Ga at 3.10–3.29 Å, 10 Y at 3.54–4.40 Å
Y ×2 at 0.5000 0.6556 0.5543; neighbours 5 Co at 2.85–2.94 Å, 3 Ga at 3.09–3.21 Å, 9 Y at 3.58–4.29 Å
Y ×2 at 0.0000 0.8321 0.4437; neighbours 5 Co at 2.87–2.91 Å, 3 Ga at 3.08–3.21 Å, 9 Y at 3.60–4.28 Å
Y ×2 at 0.5000 0.0971 0.5204; neighbours 4 Co at 2.82–3.01 Å, 2 Ga at 3.07 Å, 11 Y at 3.57–4.30 Å
Y ×2 at 0.0000 0.3931 0.4795; neighbours 4 Co at 2.83–3.03 Å, 2 Ga at 3.07 Å, 11 Y at 3.57–4.50 Å
Y ×2 at 0.5000 0.7021 0.8542; neighbours 3 Co at 2.78–2.96 Å, 3 Ga at 3.02–3.15 Å, 11 Y at 3.60–4.27 Å
Y ×2 at 0.0000 0.8110 0.1562; neighbours 5 Co at 2.85–3.09 Å, 1 Ga at 3.28 Å, 11 Y at 3.58–4.50 Å
Ga ×2 at 0.0000 0.3095 0.2540; neighbours 1 Co at 2.53 Å, 8 Y at 3.02–3.29 Å
Ga ×2 at 0.5000 0.4090 0.9173; neighbours 1 Co at 2.54 Å, 8 Y at 3.07–3.21 Å
Ga ×2 at 0.0000 0.1026 0.0807; neighbours 1 Co at 2.55 Å, 8 Y at 3.06–3.28 Å
Co ×2 at 0.5000 0.9730 0.8980; neighbours 3 Co at 2.27–2.34 Å, 6 Y at 2.78–2.95 Å
Co ×2 at 0.0000 0.5443 0.1009; neighbours 3 Co at 2.23–2.34 Å, 6 Y at 2.85–2.94 Å
Co ×2 at 0.5000 0.6438 0.0791; neighbours 2 Co at 2.23 Å, 7 Y at 2.82–3.09 Å
Co ×2 at 0.0000 0.8682 0.9219; neighbours 2 Co at 2.27 Å, 7 Y at 2.83–3.03 Å
Co ×2 at 0.5000 0.1926 0.8531; neighbours 2 Co at 2.34 Å, 1 Ga at 2.54 Å, 6 Y at 2.79–2.90 Å
Co ×2 at 0.0000 0.3219 0.1438; neighbours 1 Co at 2.34 Å, 2 Ga at 2.53–2.55 Å, 6 Y at 2.83–2.90 Å
Co ×2 at 0.5000 0.1957 0.7506; neighbours 1 Co at 2.35 Å, 8 Y at 2.92–3.48 Å
Volume 429.6 Å³ per formula unit, formation energy -687 kJ/mol

---

### Os2Ge3
Space group Pbcn (No. 60), 40 atoms in the conventional cell
Cell: a = 11.469 Å, b = 9.238 Å, c = 5.748 Å
Ge ×8 at 0.8680 0.1054 0.6004; neighbours 5 Os at 2.41–3.18 Å, 1 Ge at 2.83 Å
Ge ×8 at 0.6783 0.0658 0.9090; neighbours 5 Os at 2.43–2.84 Å, 2 Ge at 2.79–2.83 Å
Ge ×8 at 0.9270 0.7134 0.5425; neighbours 5 Os at 2.44–2.77 Å, 1 Ge at 2.79 Å
Os ×4 at 0.0000 0.9256 0.7500; neighbours 6 Ge at 2.41–2.54 Å, 4 Os at 3.10–3.19 Å
Os ×4 at 0.0000 0.4589 0.7500; neighbours 8 Ge at 2.45–2.84 Å, 4 Os at 2.97–3.12 Å
Os ×8 at 0.7542 0.3131 0.7593; neighbours 8 Ge at 2.43–3.18 Å, 4 Os at 3.10–3.12 Å
Volume 76.1 Å³ per formula unit, formation energy -37 kJ/mol

---

### CdFe5N4
Space group P2_1/m (No. 11), 20 atoms in the conventional cell
Cell: a = 4.843 Å, b = 5.870 Å, c = 7.750 Å, β = 102.33 °
Cd ×2 at 0.7432 0.2500 0.3076; neighbours 3 N at 2.37–2.60 Å
Fe ×4 at 0.2749 0.4797 0.3958; neighbours 3 N at 1.83–2.01 Å, 1 Fe at 2.43 Å
Fe ×4 at 0.2578 0.4839 0.0281; neighbours 4 N at 1.88–1.96 Å, 3 Fe at 2.45–2.66 Å
Fe ×2 at 0.7770 0.7500 0.2690; neighbours 4 N at 1.95–1.99 Å, 2 Fe at 2.66 Å
N ×4 at 0.0176 0.9824 0.1874; neighbours 4 Fe at 1.83–1.98 Å, 1 Cd at 2.37 Å
N ×2 at 0.5339 0.7500 0.4398; neighbours 5 Fe at 1.95–2.01 Å, 1 Cd at 2.60 Å
N ×2 at 0.4962 0.7500 0.0405; neighbours 5 Fe at 1.93–1.99 Å
Volume 107.6 Å³ per formula unit, formation energy 213 kJ/mol